# Crystal structures (calculated, from a machine-learned potential, ±3 kJ/mol per atom)

Ce2SeS
Space group P4/mmm (No. 123), 4 atoms in the conventional cell
Cell: a = 4.134 Å, c = 5.847 Å
Ce ×1 at 0.5000 0.5000 0.0000; neighbours 4 Se at 2.92 Å, 2 S at 2.92 Å
Ce ×1 at 0.0000 0.0000 0.5000; neighbours 4 S at 2.92 Å, 2 Se at 2.92 Å
Se ×1 at 0.0000 0.0000 0.0000; neighbours 6 Ce at 2.92 Å
S ×1 at 0.5000 0.5000 0.5000; neighbours 6 Ce at 2.92 Å
Volume 99.9 Å³ per formula unit, formation energy -869 kJ/mol

Ce3SiS2
Space group Immm (No. 71), 12 atoms in the conventional cell
Cell: a = 4.166 Å, b = 5.862 Å, c = 12.467 Å
Ce ×2 at 0.0000 0.0000 0.0000; neighbours 2 Si at 2.93 Å, 4 S at 2.93 Å
Ce ×4 at 0.0000 0.0000 0.6671; neighbours 4 S at 2.93–2.95 Å, 2 Si at 2.95 Å
Si ×2 at 0.5000 0.0000 0.5000; neighbours 6 Ce at 2.93 Å
S ×4 at 0.0000 0.5000 0.6658; neighbours 6 Ce at 2.93–2.95 Å
Volume 152.2 Å³ per formula unit, formation energy -1075 kJ/mol

Ce2SiS5
Space group P2_1/c (No. 14), 32 atoms in the conventional cell
Cell: a = 7.504 Å, b = 12.487 Å, c = 7.773 Å, β = 101.46 °
Ce ×4 at 0.8366 0.8338 0.3649; neighbours 9 S at 2.86–3.31 Å
Ce ×4 at 0.2396 0.9047 0.0436; neighbours 8 S at 2.80–3.08 Å
Si ×4 at 0.6698 0.1163 0.4062; neighbours 4 S at 2.10–2.15 Å
S ×4 at 0.1268 0.7033 0.1949; neighbours 1 Si at 2.15 Å, 4 Ce at 2.97–3.21 Å
S ×4 at 0.1725 0.9717 0.3849; neighbours 1 Si at 2.12 Å, 3 Ce at 2.92–3.12 Å
S ×4 at 0.4217 0.4979 0.2819; neighbours 1 Si at 2.10 Å, 3 Ce at 2.88–2.93 Å
S ×4 at 0.1397 0.3794 0.4998; neighbours 4 Ce at 2.80–2.93 Å
S ×4 at 0.5259 0.7277 0.0487; neighbours 1 Si at 2.10 Å, 3 Ce at 3.06–3.31 Å
Volume 178.5 Å³ per formula unit, formation energy -1456 kJ/mol

Ce6Si4S17
Space group P-1 (No. 2), 54 atoms in the conventional cell
Cell: a = 8.904 Å, b = 9.940 Å, c = 14.219 Å, α = 82.10 °, β = 86.94 °, γ = 89.70 °
Ce ×2 at 0.1714 0.0855 0.6587; neighbours 8 S at 2.88–3.21 Å
Ce ×2 at 0.5208 0.2691 0.4591; neighbours 9 S at 2.77–3.40 Å
Ce ×2 at 0.6060 0.8845 0.8172; neighbours 8 S at 2.87–3.13 Å
Ce ×2 at 0.1268 0.4312 0.3260; neighbours 7 S at 2.83–3.03 Å
Ce ×2 at 0.4177 0.4207 0.8337; neighbours 9 S at 2.87–3.24 Å
Ce ×2 at 0.9476 0.2397 0.0004; neighbours 8 S at 2.87–3.18 Å
Si ×2 at 0.7734 0.5595 0.3941; neighbours 4 S at 2.10–2.13 Å
Si ×2 at 0.7515 0.5597 0.9225; neighbours 4 S at 2.11–2.13 Å
Si ×2 at 0.2504 0.9980 0.4157; neighbours 4 S at 2.09–2.14 Å
Si ×2 at 0.7294 0.9381 0.0982; neighbours 4 S at 2.08–2.14 Å
S ×2 at 0.7464 0.1151 0.1671; neighbours 1 Si at 2.14 Å, 3 Ce at 3.02–3.13 Å
S ×2 at 0.1346 0.2171 0.8329; neighbours 1 Si at 2.12 Å, 3 Ce at 2.87–3.24 Å
S ×2 at 0.2042 0.5890 0.6974; neighbours 1 Si at 2.10 Å, 3 Ce at 2.99–3.40 Å
S ×2 at 0.5728 0.6447 0.7217; neighbours 4 Ce at 2.77–2.92 Å
S ×2 at 0.0175 0.3448 0.6043; neighbours 1 Si at 2.10 Å, 2 Ce at 2.83–2.94 Å
S ×2 at 0.3155 0.5179 0.4672; neighbours 1 Si at 2.13 Å, 3 Ce at 2.91–3.08 Å
S ×2 at 0.3959 0.2989 0.6545; neighbours 1 Si at 2.13 Å, 3 Ce at 2.92–2.99 Å
S ×2 at 0.8548 0.0319 0.7079; neighbours 1 Si at 2.09 Å, 2 Ce at 2.90–2.92 Å
S ×2 at 0.4596 0.3528 0.0478; neighbours 1 Si at 2.11 Å, 3 Ce at 2.87–3.22 Å
S ×2 at 0.8855 0.7128 0.8387; neighbours 1 Si at 2.13 Å, 3 Ce at 2.89–3.02 Å
S ×2 at 0.4932 0.1286 0.8864; neighbours 1 Si at 2.08 Å, 2 Ce at 2.90–2.98 Å
S ×2 at 0.2419 0.6150 0.1496; neighbours 1 Si at 2.13 Å, 3 Ce at 3.00–3.07 Å
S ×2 at 0.8411 0.5023 0.0568; neighbours 1 Si at 2.11 Å, 3 Ce at 2.87–3.18 Å
S ×2 at 0.1898 0.8635 0.5380; neighbours 1 Si at 2.09 Å, 2 Ce at 2.89–2.97 Å
S ×2 at 0.8216 0.9810 0.9562; neighbours 1 Si at 2.13 Å, 3 Ce at 2.97–3.08 Å
S ×2 at 0.5133 0.9949 0.6228; neighbours 1 Si at 2.14 Å, 4 Ce at 2.99–3.33 Å
S ×2 at 0.7964 0.8101 0.5405; neighbours 1 Si at 2.12 Å, 3 Ce at 2.88–2.95 Å
Volume 622.4 Å³ per formula unit, formation energy -4600 kJ/mol

CeSm3S4
Space group C2/m (No. 12), 16 atoms in the conventional cell
Cell: a = 13.405 Å, b = 4.040 Å, c = 7.002 Å, β = 100.05 °
Ce ×2 at 0.5000 0.5000 0.0000; neighbours 6 S at 2.87 Å
Sm ×4 at 0.7502 0.5000 0.7506; neighbours 6 S at 2.84–2.86 Å
Sm ×2 at 0.0000 0.5000 0.5000; neighbours 6 S at 2.86 Å
S ×4 at 0.6264 0.0000 0.8734; neighbours 4 Sm at 2.84–2.86 Å, 2 Ce at 2.87 Å
S ×4 at 0.8744 0.0000 0.6230; neighbours 5 Sm at 2.85 Å, 1 Ce at 2.87 Å
Volume 186.7 Å³ per formula unit, formation energy -1847 kJ/mol

Ce2SnS5
Space group Pbam (No. 55), 16 atoms in the conventional cell
Cell: a = 7.797 Å, b = 11.141 Å, c = 3.962 Å
Ce ×4 at 0.0718 0.1687 0.5000; neighbours 9 S at 2.79–3.27 Å
Sn ×2 at 0.0000 0.5000 0.0000; neighbours 6 S at 2.53–2.59 Å
S ×2 at 0.5000 0.5000 0.0000; neighbours 4 Ce at 2.79 Å
S ×4 at 0.3538 0.2023 0.0000; neighbours 1 Sn at 2.53 Å, 4 Ce at 2.98 Å
S ×4 at 0.1881 0.4279 0.5000; neighbours 2 Sn at 2.59 Å, 3 Ce at 3.03–3.27 Å
Volume 172.1 Å³ per formula unit, formation energy -1367 kJ/mol